Polymorphs of Mg6HfNb (calculated, from a machine-learned potential, ±1.2 kcal/mol)

A) Amm2, 169.9 Å³ per formula unit, relative energy 0.0 kcal/mol; a = 4.949 Å, b = 6.135 Å, c = 11.194 Å
   Hf (0.000, 0.500, 0.194): 2 Nb at 2.77 Å, 10 Mg at 2.99–3.39 Å
   Mg (0.500, 0.744, 0.074): 8 Mg at 2.97–3.24 Å, 2 Nb at 3.00–3.38 Å, 2 Hf at 3.19 Å
   Mg (0.500, 0.000, 0.327): 10 Mg at 3.02–3.24 Å, 2 Nb at 3.08 Å
   Mg (0.000, 0.259, 0.427): 8 Mg at 2.96–3.26 Å, 2 Hf at 2.99–3.39 Å, 2 Nb at 3.18 Å
   Mg (0.000, 0.000, 0.172): 10 Mg at 3.02–3.26 Å, 2 Hf at 3.08 Å
   Nb (0.500, 0.500, 0.306): 2 Hf at 2.77 Å, 10 Mg at 3.00–3.38 Å
B) Amm2, 169.3 Å³ per formula unit, relative energy 11.0 kcal/mol; a = 5.045 Å, b = 5.916 Å, c = 11.343 Å
   Hf (0.500, 0.500, 0.173): 2 Nb at 2.96 Å, 10 Mg at 3.05–3.21 Å
   Mg (0.500, 0.250, 0.424): 8 Mg at 2.96–3.17 Å, 2 Nb at 3.18–3.22 Å, 2 Hf at 3.19–3.21 Å
   Mg (0.000, 0.755, 0.083): 8 Mg at 2.90–3.39 Å, 2 Nb at 3.08 Å, 2 Hf at 3.11 Å
   Mg (0.000, 0.000, 0.316): 10 Mg at 2.96–3.39 Å, 2 Nb at 3.01 Å
   Mg (0.000, 0.500, 0.324): 10 Mg at 2.96–3.27 Å, 2 Hf at 3.05 Å
   Nb (0.500, 0.000, 0.172): 2 Hf at 2.96 Å, 10 Mg at 3.01–3.22 Å